# Numbers of S neighbours of Ce, 190 sites with S alone (calculated, machine-learned potential)

| neighbours | share |
| --- | --- |
| 6 | 14% |
| 7 | 8% |
| 8 | 65% |
| 9 | 13% |
| other | 1% |

---

# XCe2S4 in I-42d (No. 122): X = Ca, Sr and Ba (±3 kJ/mol per atom)

- CaCe2S4: a 8.527 Å, c 8.598 Å, volume per formula unit 156.3 Å³, X–S distance 2.85 Å, energy of formation -1657 kJ/mol
- SrCe2S4: a 8.662 Å, c 8.645 Å, volume per formula unit 162.1 Å³, X–S distance 2.95 Å, energy of formation -1674 kJ/mol
- BaCe2S4: a 8.815 Å, c 8.775 Å, volume per formula unit 170.5 Å³, X–S distance 3.05 Å, energy of formation -1659 kJ/mol

---

# Mixtures of solids and their lowest-energy products at 0 K

Ce2S3 + Cd: no products of lower energy found

Sb2S3 + OsS2: no products of lower energy found

---

Ce2S3 + ThS2 = Ce2ThS5
Formation energies (eV): Ce2S3 -12.32; ThS2 -6.92; Ce2ThS5 -19.43.
ΔE = 1×(-19.43) − 1×(-12.32) − 1×(-6.92) = -0.19 ± 0.18 eV

CaSe + SrSe: no products of lower energy found

AlF3 + VF5: no products of lower energy found

ScF3 + IrF4: no products of lower energy found

3 TiCl4 + 4 Tb = 3 Ti + 4 TbCl3
Formation energies (eV): TiCl4 -8.581; Tb 0.000; Ti 0.000; TbCl3 -10.494.
ΔE = 3×(0.000) + 4×(-10.494) − 3×(-8.581) − 4×(0.000) ≈ -16.23 ± 0.4 eV

Sc2Te3 + Cs2Te: no products of lower energy found

DyBr3 + PmBr3: no products of lower energy found

FeF2 + Ag: no products of lower energy found

CuCl2 + Mg = Cu + MgCl2
Formation energies (eV): CuCl2 -2.26; Mg 0.00; Cu 0.00; MgCl2 -6.67.
ΔE = 1×(0.00) + 1×(-6.67) − 1×(-2.26) − 1×(0.00) = -4.41 ± 0.08 eV

LaF3 + NaF: no products of lower energy found

---

CeS2 + Cu ⟶ CuCeS2   -44 ± 13 kJ/mol
Ho2S3 + Er2S3: no products of lower energy found
SnCl2 + Hg: no products of lower energy found
PBr3 + CrBr3: no products of lower energy found
UF6 + Xe: no products of lower energy found
BeF2 + V: no products of lower energy found
AsF5 + AuF3: no products of lower energy found
2 Sb2S3 + 12 Rb ⟶ 3 Rb2S + 3 RbSb + Rb3SbS3   -1829 ± 70 kJ/mol

---

# Crystal structures of CeS (±0.3 kcal/mol)

a) Pm-3m, 42.9 Å³ per formula unit, relative energy 13.4 kcal/mol
   Ce: 8 S at 3.03 Å
   S: 8 Ce at 3.03 Å
b) Fm-3m, 47.0 Å³ per formula unit, relative energy 0.0 kcal/mol
   Ce: 6 S at 2.86 Å
   S: 6 Ce at 2.86 Å